Crystal structures (computed, machine-learned potential, ±1.2 kcal/mol per atom)

### Rh2ZnSn
Space group P4/mmm (No. 123), 4 atoms in the conventional cell
Cell: a = 4.258 Å, c = 3.261 Å
Zn ×1 at 0.5000 0.5000 0.5000
Sn ×1 at 0.0000 0.0000 0.5000
Rh ×2 at 0.5000 0.0000 0.0000
Volume 59.1 Å³ per formula unit, formation energy -51 kcal/mol

---

### SrReN3
Space group C2/c (No. 15), 40 atoms in the conventional cell
Cell: a = 10.875 Å, b = 10.333 Å, c = 6.119 Å, β = 105.71 °
Sr ×4 at 0.5000 0.8227 0.2500
Sr ×4 at 0.5000 0.4089 0.2500
Re ×8 at 0.7103 0.0875 0.2568
N ×8 at 0.8770 0.8904 0.8351
N ×8 at 0.3619 0.7660 0.8370
N ×8 at 0.3479 0.9748 0.4947
Volume 82.7 Å³ per formula unit, formation energy -48 kcal/mol

---

### MoWTe2SeS
Space group P3m1 (No. 156), 12 atoms in the conventional cell
Cell: a = 3.354 Å, c = 36.074 Å
Te ×1 at 0.3333 0.6667 0.0443
Te ×1 at 0.3333 0.6667 0.4187
Te ×1 at 0.3333 0.6667 0.1476
Te ×1 at 0.3333 0.6667 0.5224
Mo ×1 at 0.0000 0.0000 0.0959
Mo ×1 at 0.3333 0.6667 0.2833
W ×1 at 0.0000 0.0000 0.4706
W ×1 at 0.3333 0.6667 0.6531
Se ×1 at 0.0000 0.0000 0.3288
Se ×1 at 0.0000 0.0000 0.2379
S ×1 at 0.0000 0.0000 0.6948
S ×1 at 0.0000 0.0000 0.6113
Volume 175.7 Å³ per formula unit, formation energy -62 kcal/mol

---

### Rb8SnO6
Space group P6_3cm (No. 185), 30 atoms in the conventional cell
Cell: a = 7.319 Å, c = 15.399 Å
Rb ×6 at 0.7226 0.7226 0.2723
Rb ×6 at 0.5939 0.5939 0.6195
Rb ×4 at 0.6667 0.3333 0.9150
Sn ×2 at 0.0000 0.0000 0.4951
O ×6 at 0.7454 0.7454 0.4540
O ×4 at 0.6667 0.3333 0.7292
O ×2 at 0.0000 0.0000 0.6248
Volume 357.2 Å³ per formula unit, formation energy -503 kcal/mol


### Sr3PrMn4O12
Space group Amm2 (No. 38), 40 atoms in the conventional cell
Cell: a = 7.569 Å, b = 7.581 Å, c = 7.687 Å
Sr ×2 at 0.5000 0.0000 0.4968
Sr ×2 at 0.0000 0.0000 0.4999
Sr ×2 at 0.5000 0.0000 0.0003
Pr ×2 at 0.0000 0.0000 0.0049
Mn ×8 at 0.7493 0.2502 0.2503
O ×8 at 0.2422 0.2541 0.4998
O ×4 at 0.5000 0.2230 0.7485
O ×4 at 0.0000 0.2187 0.2444
O ×4 at 0.7853 0.0000 0.7579
O ×4 at 0.2719 0.0000 0.2478
Volume 220.6 Å³ per formula unit, formation energy -1232 kcal/mol

---

### Na2UI4O15
Space group P1 (No. 1), 22 atoms in the conventional cell
Cell: a = 6.959 Å, b = 6.993 Å, c = 7.558 Å, α = 88.96 °, β = 89.91 °, γ = 73.03 °
Na ×1 at 0.8183 0.1840 0.0010
Na ×1 at 0.3748 0.6384 0.0035
U ×1 at 0.3810 0.6267 0.5052
I ×1 at 0.8345 0.6831 0.7754
I ×1 at 0.3289 0.1492 0.1999
I ×1 at 0.8780 0.7041 0.2438
I ×1 at 0.3102 0.1423 0.7548
O ×1 at 0.6953 0.6342 0.5830
O ×1 at 0.3352 0.3182 0.4231
O ×1 at 0.7072 0.9442 0.7996
O ×1 at 0.0668 0.2744 0.1900
O ×1 at 0.7140 0.5736 0.9440
O ×1 at 0.4375 0.3002 0.0614
O ×1 at 0.7241 0.9575 0.2311
O ×1 at 0.0510 0.2775 0.7622
O ×1 at 0.0456 0.7209 0.4258
O ×1 at 0.3004 0.9530 0.5982
O ×1 at 0.0390 0.7156 0.0596
O ×1 at 0.3075 0.9903 0.9606
O ×1 at 0.5439 0.3039 0.4675
O ×1 at 0.4417 0.6993 0.2855
O ×1 at 0.3132 0.5613 0.7249
Volume 351.7 Å³ per formula unit, formation energy -559 kcal/mol

---

### AgCuCr2S4
Space group Pm (No. 6), 8 atoms in the conventional cell
Cell: a = 6.037 Å, b = 3.493 Å, c = 6.803 Å, β = 107.69 °
Cr ×1 at 0.0099 0.5000 0.0071
Cr ×1 at 0.4949 0.0000 0.9982
Cu ×1 at 0.3660 0.0000 0.5588
Ag ×1 at 0.8254 0.5000 0.5438
S ×1 at 0.2411 0.0000 0.2101
S ×1 at 0.7292 0.5000 0.1832
S ×1 at 0.7634 0.0000 0.8016
S ×1 at 0.2641 0.5000 0.7793
Volume 136.7 Å³ per formula unit, formation energy -123 kcal/mol

---

### Sr2YSn2O7
Space group Ima2 (No. 46), 48 atoms in the conventional cell
Cell: a = 27.421 Å, b = 5.403 Å, c = 5.650 Å
Sr ×8 at 0.1895 0.9146 0.0549
Y ×4 at 0.0000 0.5000 0.4673
Sn ×8 at 0.0782 0.9996 0.4678
O ×4 at 0.2500 0.8151 0.7773
O ×8 at 0.0515 0.2498 0.7177
O ×8 at 0.0502 0.7504 0.2168
O ×8 at 0.1486 0.5215 0.9580
Volume 209.2 Å³ per formula unit, formation energy -683 kcal/mol

---

### K3Mo4H6O16F
Space group P-1 (No. 2), 60 atoms in the conventional cell
Cell: a = 7.888 Å, b = 10.365 Å, c = 10.418 Å, α = 107.70 °, β = 106.09 °, γ = 95.26 °
K ×2 at 0.1726 0.5444 0.8679
K ×2 at 0.3223 0.1420 0.8702
K ×2 at 0.0881 0.8249 0.4876
Mo ×2 at 0.7268 0.5159 0.5228
Mo ×2 at 0.8413 0.8396 0.7597
Mo ×2 at 0.4018 0.4902 0.2099
Mo ×2 at 0.5865 0.7940 0.4401
H ×2 at 0.9206 0.3103 0.8285
H ×2 at 0.9733 0.1681 0.8017
H ×2 at 0.2882 0.7982 0.7701
H ×2 at 0.4405 0.8531 0.7218
H ×2 at 0.7456 0.1069 0.9425
H ×2 at 0.6711 0.1467 0.8100
O ×2 at 0.9108 0.4551 0.5938
O ×2 at 0.9729 0.9719 0.7429
O ×2 at 0.8083 0.9067 0.9203
O ×2 at 0.2113 0.5483 0.1394
O ×2 at 0.4496 0.3887 0.0656
O ×2 at 0.3846 0.8428 0.3840
O ×2 at 0.7473 0.9119 0.4312
O ×2 at 0.6650 0.4314 0.3386
O ×2 at 0.6175 0.8560 0.6415
O ×2 at 0.5777 0.6545 0.2647
O ×2 at 0.7045 0.6366 0.7230
O ×2 at 0.8112 0.6977 0.5403
O ×2 at 0.4574 0.5951 0.4403
O ×2 at 0.0155 0.2618 0.8097
O ×2 at 0.3393 0.8773 0.7537
O ×2 at 0.6866 0.1745 0.9107
F ×2 at 0.0455 0.7518 0.8101
Volume 382.6 Å³ per formula unit, formation energy -1293 kcal/mol

---

### CaCoCu3Se4
Space group P-43m (No. 215), 9 atoms in the conventional cell
Cell: a = 5.867 Å
Ca ×1 at 0.5000 0.5000 0.5000
Co ×1 at 0.0000 0.0000 0.0000
Cu ×3 at 0.0000 0.5000 0.0000
Se ×4 at 0.2308 0.2308 0.2308
Volume 201.9 Å³ per formula unit, formation energy -112 kcal/mol

---

### Rb3RhF6
Space group Fm-3m (No. 225), 40 atoms in the conventional cell
Cell: a = 9.050 Å
Rb ×8 at 0.2500 0.2500 0.7500
Rb ×4 at 0.0000 0.5000 0.0000
Rh ×4 at 0.0000 0.5000 0.5000
F ×24 at 0.7168 0.5000 0.0000
Volume 185.3 Å³ per formula unit, formation energy -585 kcal/mol

---

### Li4HN
Space group I4_1/a (No. 88), 24 atoms in the conventional cell, origin choice 2
Cell: a = 4.824 Å, c = 9.847 Å
Li ×16 at 0.7951 0.4396 0.4663
H ×4 at 0.5000 0.2500 0.3750
N ×4 at 0.0000 0.7500 0.3750
Volume 57.3 Å³ per formula unit, formation energy -62 kcal/mol